## Relaxed crystal structures (computed, ±0.05 eV/atom)

### Li2MgSn
Space group Fm-3m (No. 225), 16 atoms in the conventional cell
Cell: a = 6.601 Å
Li ×8 at 0.2500 0.2500 0.2500
Mg ×4 at 0.5000 0.5000 0.5000
Sn ×4 at 0.0000 0.0000 0.0000
Volume 71.9 Å³ per formula unit, formation energy −0.360 eV/atom
Same arrangement of atoms: DyTmIn2, BaHg2Sn, Be2IrCu, YbYCd2

### KInBr4
Space group Pnna (No. 52), 24 atoms in the conventional cell
Cell: a = 7.819 Å, b = 10.199 Å, c = 10.274 Å
K ×4 at 0.3222 0.7500 0.7500
In ×4 at 0.7500 0.5000 0.8193
Br ×8 at 0.1552 0.8085 0.4532
Br ×8 at 0.5049 0.9551 0.1788
Volume 204.8 Å³ per formula unit, formation energy −1.355 eV/atom

### Ba2Pd2P
Space group Pnma (No. 62), 20 atoms in the conventional cell
Cell: a = 7.733 Å, b = 9.448 Å, c = 6.800 Å
Ba ×8 at 0.2445 0.0565 0.9924
P ×4 at 0.9219 0.2500 0.8411
Pd ×4 at 0.9562 0.2500 0.1965
Pd ×4 at 0.3848 0.7500 0.0619
Volume 124.2 Å³ per formula unit, formation energy −0.764 eV/atom

### CH5B5I
Space group P2_1/c (No. 14), 96 atoms in the conventional cell
Cell: a = 6.786 Å, b = 26.769 Å, c = 7.168 Å, β = 93.93 °
B ×4 at 0.8449 0.9319 0.7036
B ×4 at 0.7625 0.9126 0.4756
B ×4 at 0.6253 0.8564 0.4901
B ×4 at 0.6238 0.8394 0.7292
B ×4 at 0.0054 0.8849 0.7987
B ×4 at 0.0098 0.9016 0.5599
B ×4 at 0.8738 0.8548 0.4272
B ×4 at 0.7877 0.8097 0.5857
B ×4 at 0.8710 0.8285 0.8150
B ×4 at 0.0259 0.8375 0.6284
H ×4 at 0.4951 0.9220 0.6837
H ×4 at 0.7143 0.8972 0.9740
H ×4 at 0.8387 0.9732 0.7594
H ×4 at 0.4792 0.8509 0.3931
H ×4 at 0.4846 0.8250 0.8016
H ×4 at 0.1422 0.9243 0.5021
H ×4 at 0.9118 0.8445 0.2733
H ×4 at 0.7641 0.7672 0.5468
H ×4 at 0.8994 0.8033 0.9489
H ×4 at 0.1736 0.8145 0.6199
C ×4 at 0.6259 0.9006 0.6584
C ×4 at 0.7637 0.8849 0.8413
I ×4 at 0.6786 0.9705 0.2757
I ×4 at 0.2208 0.9072 0.0187
Volume 162.4 Å³ per formula unit, formation energy −0.128 eV/atom

### Tm9B5S21
Space group R3 (No. 146), 210 atoms in the conventional cell
Cell: a = 16.260 Å, c = 17.218 Å
Tm ×9 at 0.2067 0.0246 0.2620
Tm ×9 at 0.1958 0.0372 0.6125
Tm ×9 at 0.5430 0.6997 0.6159
Tm ×9 at 0.4739 0.3039 0.4448
Tm ×9 at 0.7911 0.9686 0.4496
Tm ×9 at 0.7883 0.9636 0.7632
B ×9 at 0.0003 0.6591 0.5818
B ×9 at 0.6727 0.6777 0.4150
B ×3 at 0.0000 0.0000 0.9734
B ×3 at 0.0000 0.0000 0.2937
B ×3 at 0.0000 0.0000 0.7945
B ×3 at 0.0000 0.0000 0.4735
S ×9 at 0.8977 0.6764 0.5398
S ×9 at 0.2436 0.3632 0.5372
S ×9 at 0.5605 0.0176 0.5359
S ×9 at 0.7719 0.6593 0.3700
S ×9 at 0.1063 0.3123 0.3702
S ×9 at 0.0869 0.3061 0.7057
S ×9 at 0.9888 0.6630 0.3605
S ×9 at 0.6748 0.6810 0.5271
S ×9 at 0.0263 0.8801 0.6206
S ×9 at 0.3519 0.5653 0.6303
S ×9 at 0.0143 0.8956 0.2916
S ×9 at 0.6459 0.4559 0.4528
S ×9 at 0.9819 0.1017 0.4641
S ×9 at 0.9800 0.1009 0.7923
Volume 657.1 Å³ per formula unit, formation energy −1.698 eV/atom
Same arrangement of atoms: Er9B5S21

### KMg6CoO8
Space group P4/mmm (No. 123), 16 atoms in the conventional cell
Cell: a = 4.312 Å, c = 8.702 Å
K ×1 at 0.0000 0.0000 0.0000
Mg ×1 at 0.5000 0.5000 0.5000
Mg ×1 at 0.0000 0.0000 0.5000
Mg ×4 at 0.0000 0.5000 0.7406
Co ×1 at 0.5000 0.5000 0.0000
O ×2 at 0.5000 0.5000 0.7535
O ×2 at 0.0000 0.0000 0.7252
O ×2 at 0.0000 0.5000 0.0000
O ×2 at 0.0000 0.5000 0.5000
Volume 161.8 Å³ per formula unit, formation energy −2.383 eV/atom
Same arrangement of atoms: SrMg6MnO8, Mg6MnVO8, Mg6ZnCrO8, NaMg6CoO8

### Ca2TbMn3O9
Space group Pnma (No. 62), 60 atoms in the conventional cell
Cell: a = 16.093 Å, b = 7.471 Å, c = 5.266 Å
Ca ×4 at 0.5161 0.7500 0.0103
Ca ×4 at 0.1806 0.7500 0.0111
Tb ×4 at 0.8503 0.7500 0.0079
Mn ×8 at 0.8330 0.0012 0.4988
Mn ×4 at 0.5000 0.0000 0.5000
O ×8 at 0.9279 0.9534 0.2863
O ×8 at 0.5985 0.9680 0.2929
O ×8 at 0.2651 0.9566 0.2989
O ×4 at 0.9939 0.7500 0.9244
O ×4 at 0.6615 0.7500 0.9238
O ×4 at 0.3258 0.7500 0.9179
Volume 158.3 Å³ per formula unit, formation energy −2.727 eV/atom

### Sn3N3F11
Space group Pmmn (No. 59), 34 atoms in the conventional cell, origin choice 2
Cell: a = 7.992 Å, b = 9.971 Å, c = 6.727 Å
Sn ×4 at 0.7500 0.0685 0.2993
Sn ×2 at 0.7500 0.7500 0.1613
N ×2 at 0.7500 0.7500 0.7744
N ×4 at 0.7500 0.1918 0.5743
F ×2 at 0.7500 0.2500 0.1556
F ×8 at 0.0135 0.5693 0.7010
F ×4 at 0.7500 0.5524 0.0562
F ×4 at 0.7500 0.6240 0.4027
F ×4 at 0.9816 0.7500 0.1270
Volume 268.0 Å³ per formula unit, formation energy −1.574 eV/atom